## A2Fe3VP6O24, A = Cr, Mn, Co and Ni, space group R3 (No. 146) (calculated, from a machine-learned potential, ±0.03 eV/atom)

| compound | a (Å) | c (Å) | A–O distance (Å) | formation energy from the elements (eV/atom) |
| --- | --- | --- | --- | --- |
| Cr2Fe3VP6O24 | 8.500 | 19.906 | 2.02 | -2.322 |
| Mn2Fe3VP6O24 | 8.509 | 20.707 | 2.17 | -2.319 |
| Co2Fe3VP6O24 | 8.491 | 20.334 | 2.11 | -2.204 |
| Ni2Fe3VP6O24 | 8.480 | 20.184 | 2.08 | -2.190 |

## Polymorphs of LiFeVO4 (±5 kJ/mol)

1) Ima2, 71.4 Å³ per formula unit, relative energy 19.5 kJ/mol
   Li: 4 O at 1.94–1.99 Å
   V: 6 O at 1.75–2.06 Å
   Fe: 6 O at 1.93–2.15 Å
   O: 1 to 2 V at 1.75–2.06 Å, 1 Li at 1.94–1.99 Å, 1 to 2 Fe at 1.93–2.15 Å

2) Cmcm, 75.7 Å³ per formula unit, relative energy 6.6 kJ/mol
   Li: 4 O at 1.92–2.07 Å
   V: 4 O at 1.69–1.75 Å
   Fe: 6 O at 2.07–2.15 Å
   O: 1 V at 1.69–1.75 Å, 1 Li at 1.92–2.07 Å, 1 to 2 Fe at 2.07–2.15 Å

3) Imma, 70.9 Å³ per formula unit, relative energy 0.0 kJ/mol
   Li: 6 O at 2.08–2.14 Å
   V: 4 O at 1.70–1.76 Å
   Fe: 6 O at 2.09 Å
   O: 1 V at 1.70–1.76 Å, 1 to 2 Li at 2.08–2.14 Å, 1 to 2 Fe at 2.09 Å

4) P1, 71.5 Å³ per formula unit, relative energy 67.2 kJ/mol
   Li: 6 O at 1.95–2.35 Å
   V: 6 O at 1.77–2.10 Å, 0 to 1 V at 2.86 Å
   Fe: 6 O at 1.94–2.13 Å
   O: 1 to 2 V at 1.77–2.10 Å, 1 to 2 Fe at 1.94–2.13 Å, 1 to 2 Li at 1.95–2.35 Å

## Polymorphs of Li2FeVO4 (±7 meV/atom)

a) Imma, 70.8 Å³ per formula unit, energy above the lowest 2 meV/atom
   Li: 6 O at 2.11 Å
   Li: 6 O at 2.13 Å
   V: 6 O at 2.01 Å
   Fe: 6 O at 2.02 Å
   O: 2 V at 2.01 Å, 1 Fe at 2.04 Å, 3 Li at 2.11 Å
   O: 1 V at 2.01 Å, 2 Fe at 2.02 Å, 3 Li at 2.11–2.14 Å

b) I-4m2, 69.1 Å³ per formula unit, energy above the lowest 0 meV/atom
   Li: 6 O at 2.01–2.24 Å
   Li: 6 O at 2.01–2.27 Å
   V: 6 O at 2.01 Å
   Fe: 6 O at 2.01–2.04 Å
   O: 3 Li at 2.01–2.24 Å, 2 V at 2.01 Å, 1 Fe at 2.04 Å
   O: 1 V at 2.01 Å, 3 Li at 2.01–2.27 Å, 2 Fe at 2.01 Å

c) P2/m, 71.0 Å³ per formula unit, energy above the lowest 2 meV/atom
   Li: 6 O at 2.12 Å
   Li: 6 O at 2.13 Å
   V: 6 O at 2.01 Å
   Fe: 6 O at 2.02–2.04 Å
   O: 2 V at 2.01 Å, 1 Fe at 2.04 Å, 3 Li at 2.12 Å
   O: 1 V at 2.01 Å, 2 Fe at 2.02 Å, 3 Li at 2.12–2.14 Å

## Polymorphs of Li9Fe7V12O48

a) P1, 841.3 Å³ per formula unit, relative energy 4 meV/atom
   Li: 5 to 6 O at 1.97–2.37 Å
   V: 4 to 5 O at 1.61–2.73 Å
   Fe: 6 O at 1.79–2.14 Å
   O: 1 to 2 V at 1.61–2.73 Å, 0 to 2 Fe at 1.79–2.14 Å, 0 to 2 Li at 1.97–2.37 Å
b) P1, 845.2 Å³ per formula unit, relative energy 0 meV/atom
   Li: 5 to 6 O at 1.94–2.44 Å
   V: 4 to 5 O at 1.61–2.71 Å
   Fe: 6 O at 1.79–2.17 Å
   O: 1 to 2 V at 1.61–2.71 Å, 0 to 2 Fe at 1.79–2.17 Å, 0 to 2 Li at 1.94–2.44 Å

## Polymorphs of Fe2V4O13

a) P2_1/c, 276.6 Å³ per formula unit, energy above the lowest 1 meV/atom; a = 8.313 Å, b = 9.355 Å, c = 14.593 Å, β = 102.9 °
   V: 4 O at 1.65–1.78 Å
   Fe: 6 O at 1.95–2.03 Å
   O: 1 to 2 V at 1.65–1.78 Å, 0 to 2 Fe at 1.95–2.03 Å

b) P2_1/c, 275.9 Å³ per formula unit, energy above the lowest 0 meV/atom; a = 8.287 Å, b = 9.383 Å, c = 14.511 Å, β = 102.0 °
   V: 4 O at 1.65–1.78 Å
   Fe: 6 O at 1.95–2.05 Å
   O: 1 to 2 V at 1.65–1.78 Å, 0 to 2 Fe at 1.95–2.05 Å

## Crystal structure (±0.03 eV per atom)

MgFeV3O8
Space group P1 (No. 1), 13 atoms in the conventional cell
Cell: a = 5.321 Å, b = 5.345 Å, c = 6.691 Å, α = 97.64 °, β = 95.80 °, γ = 101.19 °
Mg ×1 at 0.4206 0.9956 0.1444; neighbours 4 O at 1.90–2.03 Å
V ×1 at 0.8793 0.8838 0.8382; neighbours 5 O at 1.67–2.07 Å
V ×1 at 0.6030 0.5635 0.3764; neighbours 4 O at 1.65–1.78 Å
V ×1 at 0.4385 0.0897 0.6612; neighbours 4 O at 1.74–1.97 Å
Fe ×1 at 0.0117 0.3963 0.0762; neighbours 5 O at 1.88–2.43 Å
O ×1 at 0.8956 0.5803 0.8625; neighbours 1 V at 1.67 Å, 1 Fe at 1.96 Å
O ×1 at 0.8979 0.5963 0.3141; neighbours 1 V at 1.65 Å, 1 Fe at 2.01 Å
O ×1 at 0.6256 0.0799 0.9229; neighbours 2 V at 1.94 Å, 1 Mg at 1.98 Å, 1 Fe at 2.43 Å
O ×1 at 0.5093 0.2359 0.4143; neighbours 2 V at 1.78–1.96 Å, 1 Mg at 2.03 Å
O ×1 at 0.5977 0.7920 0.5880; neighbours 3 V at 1.75–2.07 Å
O ×1 at 0.4026 0.6281 0.1807; neighbours 1 V at 1.72 Å, 1 Mg at 2.00 Å, 1 Fe at 2.20 Å
O ×1 at 0.1086 0.0435 0.6788; neighbours 2 V at 1.74–1.86 Å
O ×1 at 0.0888 0.0667 0.0757; neighbours 1 V at 1.88 Å, 1 Fe at 1.88 Å, 1 Mg at 1.90 Å
Volume 183.4 Å³ per formula unit, formation energy −29.19 eV per formula unit